## Relaxed crystal structures (calculated, from a machine-learned potential, ±0.7 kcal/mol per atom)

### Li3MnCr3O8
Space group R-3m (No. 166), 45 atoms in the conventional cell
Cell: a = 5.764 Å, c = 14.338 Å
Li ×9 at 0.1667 0.3333 0.8333
Mn ×3 at 0.0000 0.0000 0.0000
Cr ×9 at 0.5000 0.0000 0.0000
O ×6 at 0.3333 0.6667 0.9250
O ×18 at 0.8404 0.6808 0.9279
Volume 137.5 Å³ per formula unit, formation energy -799 kcal/mol
Same arrangement of atoms: Li3NiCr3O8, Li3Cu3FeO8, Li3FeV3O8, Mg3Ni3MnO8

### Mg3WO6
Space group Pa-3 (No. 205), 80 atoms in the conventional cell
Cell: a = 9.792 Å
Mg ×24 at 0.0940 0.7514 0.1311
W ×8 at 0.1206 0.1206 0.1206
O ×24 at 0.0433 0.6920 0.4368
O ×24 at 0.0911 0.2093 0.3051
Volume 117.4 Å³ per formula unit, formation energy -633 kcal/mol
Same arrangement of atoms: Cu3WO6

## Reactions of Ga2O3 with oxides of the alkaline earth metals (±0.2 eV)

element,reaction,reaction energy per formula unit formed (eV)
Ca,CaO + 2 Ga2O3 ⟶ CaGa4O7,-0.34
Sr,SrO + 2 Ga2O3 ⟶ SrGa4O7,-0.75
Ba,BaO + 2 Ga2O3 ⟶ BaGa4O7,-1.06

## Reactions of TiO2 with oxides of the alkali metals (±0.15 eV)

| element | reaction | energy per formula unit of product (eV) | change in volume (%) |
| --- | --- | --- | --- |
| Li | Li2O + 2 TiO2 → Li2Ti2O5 | -0.29 | 46.0 |
| Na | Na2O + 2 TiO2 → Na2Ti2O5 | -1.69 | 17.9 |
| K | K2O + 2 TiO2 → K2Ti2O5 | -2.78 | 11.2 |

## Reactions of Al2O3 with oxides of the alkali metals (±6 kJ/mol)

element  reaction                 energy per formula unit of product (kJ/mol)
Li       Li2O + Al2O3 = 2 LiAlO2  −60
Na       Na2O + Al2O3 = 2 NaAlO2  −90
K        K2O + Al2O3 = 2 KAlO2    −117
Rb       Rb2O + Al2O3 = 2 RbAlO2  −112
Cs       Cs2O + Al2O3 = 2 CsAlO2  −113